# Crystal structures (computed, ±0.05 eV/atom)

Na5Zn2Ga2P3S3O24
Space group P1 (No. 1), 117 atoms in the conventional cell
Cell: a = 8.609 Å, b = 8.632 Å, c = 21.378 Å, α = 90.82 °, β = 90.81 °, γ = 119.72 °
Na: neighbours 6 to 9 O at 2.22–3.04 Å
Zn: neighbours 5 to 6 O at 1.93–2.23 Å
Ga: neighbours 6 O at 1.85–2.20 Å
P: neighbours 4 O at 1.50–1.57 Å
S: neighbours 4 O at 1.43–1.50 Å
O: neighbours 0 to 1 P at 1.50–1.57 Å, 0 to 1 Zn at 1.93–2.23 Å, 0 to 1 S at 1.43–1.50 Å, 0 to 3 Na at 2.22–3.04 Å, 0 to 1 Ga at 1.85–2.20 Å
Volume 459.7 Å³ per formula unit, formation energy -2.155 eV/atom

Li6NiTi8P8O40
Space group P-1 (No. 2), 63 atoms in the conventional cell
Cell: a = 6.371 Å, b = 10.292 Å, c = 10.295 Å, α = 91.16 °, β = 90.23 °, γ = 90.34 °
Li ×1; neighbours 6 O at 2.03–2.23 Å
Li ×1; neighbours 6 O at 2.08–2.18 Å
Li ×1; neighbours 6 O at 2.04–2.21 Å
Li ×1; neighbours 6 O at 2.05–2.16 Å
Li ×1; neighbours 6 O at 1.97–2.21 Å
Li ×1; neighbours 6 O at 2.03–2.18 Å
Ti ×2; neighbours 6 O at 1.70–2.23 Å
Ti ×2; neighbours 6 O at 1.70–2.24 Å
Ti ×2; neighbours 6 O at 1.71–2.22 Å
Ti ×2; neighbours 6 O at 1.70–2.23 Å
Ni ×1; neighbours 6 O at 2.01–2.09 Å
P ×2; neighbours 4 O at 1.53–1.54 Å
P ×2; neighbours 4 O at 1.52–1.54 Å
P ×2; neighbours 4 O at 1.53 Å
P ×2; neighbours 4 O at 1.53–1.54 Å
O ×2; neighbours 1 P at 1.53 Å, 1 Ti at 1.98 Å, 1 Li at 2.03 Å
O ×2; neighbours 1 P at 1.52 Å, 1 Ti at 1.91 Å
O ×2; neighbours 1 P at 1.53 Å, 1 Ti at 1.99 Å, 1 Li at 2.03 Å
O ×2; neighbours 1 P at 1.53 Å, 1 Ti at 1.97 Å, 1 Li at 2.08 Å
O ×2; neighbours 1 P at 1.54 Å, 1 Ti at 2.05 Å, 2 Li at 2.18–2.21 Å
O ×2; neighbours 1 P at 1.54 Å, 1 Ti at 2.04 Å, 2 Li at 2.16–2.23 Å
O ×2; neighbours 2 Ti at 1.70–2.22 Å, 2 Li at 2.09–2.13 Å
O ×2; neighbours 2 Ti at 1.70–2.23 Å, 2 Li at 2.11 Å
O ×2; neighbours 1 P at 1.53 Å, 1 Ti at 1.90 Å
O ×2; neighbours 1 P at 1.53 Å, 1 Ti at 1.91 Å
O ×2; neighbours 1 P at 1.53 Å, 1 Ti at 1.90 Å
O ×2; neighbours 1 P at 1.53 Å, 1 Ti at 1.90 Å
O ×2; neighbours 2 Ti at 1.71–2.23 Å, 1 Ni at 2.01 Å
O ×2; neighbours 2 Ti at 1.70–2.24 Å, 2 Li at 2.10 Å
O ×2; neighbours 1 P at 1.54 Å, 1 Ti at 2.04 Å, 2 Li at 2.18–2.21 Å
O ×2; neighbours 1 P at 1.54 Å, 1 Ti at 2.05 Å, 1 Ni at 2.09 Å
O ×2; neighbours 1 P at 1.53 Å, 1 Ti at 1.99 Å, 1 Li at 2.04 Å
O ×2; neighbours 1 P at 1.53 Å, 1 Ni at 2.04 Å, 1 Ti at 2.06 Å
O ×2; neighbours 1 P at 1.53 Å, 1 Ti at 1.98 Å, 1 Li at 2.05 Å
O ×2; neighbours 1 P at 1.53 Å, 1 Li at 1.97 Å, 1 Ti at 2.00 Å
Volume 674.9 Å³ per formula unit, formation energy -2.858 eV/atom

NaSmSe2
Space group R-3m (No. 166), 12 atoms in the conventional cell
Cell: a = 4.187 Å, c = 20.577 Å
Na ×3; neighbours 6 Se at 3.02 Å
Sm ×3; neighbours 6 Se at 2.91 Å
Se ×6; neighbours 3 Sm at 2.91 Å, 3 Na at 3.02 Å
Volume 104.2 Å³ per formula unit, formation energy -1.948 eV/atom
Same arrangement of atoms: CrTiN2, TiNbN2, LaTmS2, CaMnSe2

Li3V4O3F9
Space group P1 (No. 1), 76 atoms in the conventional cell
Cell: a = 10.096 Å, b = 10.116 Å, c = 10.836 Å, α = 90.10 °, β = 117.73 °, γ = 119.80 °
Li: neighbours 1 to 4 F at 1.86–2.31 Å, 1 to 2 O at 1.87–2.34 Å
V: neighbours 1 to 2 O at 1.80–1.93 Å, 4 to 5 F at 1.89–2.10 Å
O: neighbours 2 V at 1.80–1.93 Å, 1 to 2 Li at 1.87–2.34 Å
F: neighbours 0 to 2 Li at 1.86–2.31 Å, 2 V at 1.89–2.10 Å
Volume 202.5 Å³ per formula unit, formation energy -2.945 eV/atom

Na2H10TeO8
Space group C2/c (No. 15), 168 atoms in the conventional cell
Cell: a = 13.466 Å, b = 7.336 Å, c = 17.330 Å, β = 96.43 °
Na ×8; neighbours 6 O at 2.35–2.45 Å
Na ×4; neighbours 6 O at 2.34 Å
Na ×4; neighbours 6 O at 2.29–3.03 Å
Te ×8; neighbours 3 O at 1.85 Å
H ×8; neighbours 1 O at 0.98 Å
H ×8; neighbours 1 O at 0.98 Å
H ×8; neighbours 1 O at 0.97 Å
H ×8; neighbours 1 O at 0.98 Å
H ×8; neighbours 1 O at 0.98 Å
H ×8; neighbours 1 O at 0.97 Å
H ×8; neighbours 1 O at 0.98 Å
H ×8; neighbours 1 O at 0.98 Å
H ×8; neighbours 1 O at 0.98 Å
H ×8; neighbours 1 O at 0.98 Å
O ×8; neighbours 1 Te at 1.86 Å
O ×8; neighbours 1 Te at 1.87 Å
O ×8; neighbours 1 Te at 1.85 Å, 1 Na at 2.40 Å
O ×8; neighbours 2 H at 0.97 Å, 2 Na at 2.34–2.40 Å
O ×8; neighbours 2 H at 0.98 Å, 3 Na at 2.41–3.03 Å
O ×8; neighbours 2 H at 0.98 Å, 2 Na at 2.34–2.39 Å
O ×8; neighbours 2 H at 0.98 Å, 2 Na at 2.34–2.36 Å
O ×8; neighbours 2 H at 0.97 Å, 2 Na at 2.29–2.35 Å
Volume 212.6 Å³ per formula unit, formation energy -1.291 eV/atom

BaSrPrZrO6
Space group F-43m (No. 216), 40 atoms in the conventional cell
Cell: a = 8.526 Å
Ba ×4; neighbours 12 O at 3.01 Å
Sr ×4; neighbours 12 O at 3.01 Å
Pr ×4; neighbours 6 O at 2.19 Å
Zr ×4; neighbours 6 O at 2.08 Å
O ×24; neighbours 1 Zr at 2.08 Å, 1 Pr at 2.19 Å, 2 Sr at 3.01 Å, 2 Ba at 3.01 Å
Volume 154.9 Å³ per formula unit, formation energy -3.382 eV/atom
Same arrangement of atoms: BaSrSmNbO6, SrEuCrSnO6, NaBaTiNbO6, NdEuCrHfO6

* * *

# Mg6ZnGa polymorphs (±5 kJ/mol)

A) Amm2, 163.9 Å³ per formula unit, energy above the lowest 1.1 kJ/mol; a = 5.042 Å, b = 6.131 Å, c = 10.607 Å
   Mg (0.500, 0.255, 0.090): 8 Mg at 3.01–3.17 Å, 2 Ga at 3.03 Å, 2 Zn at 3.03–3.10 Å
   Mg (0.500, 0.500, 0.836): 10 Mg at 3.04–3.11 Å, 2 Zn at 3.07 Å
   Mg (0.000, 0.244, 0.908): 8 Mg at 2.99–3.17 Å, 2 Zn at 3.01 Å, 2 Ga at 3.03–3.10 Å
   Mg (0.000, 0.500, 0.663): 10 Mg at 3.04–3.11 Å, 2 Ga at 3.07 Å
   Zn (0.500, 0.500, 0.345): 10 Mg at 3.01–3.10 Å
   Ga (0.000, 0.500, 0.160): 10 Mg at 3.03–3.10 Å
B) Amm2, 163.5 Å³ per formula unit, energy above the lowest 0.0 kJ/mol; a = 4.921 Å, b = 6.333 Å, c = 10.491 Å
   Mg (0.000, 0.750, 0.086): 2 Zn at 3.04–3.08 Å, 8 Mg at 3.05–3.17 Å, 2 Ga at 3.06 Å
   Mg (0.500, 0.753, 0.912): 8 Mg at 3.00–3.20 Å, 2 Zn at 3.03 Å, 2 Ga at 3.05 Å
   Mg (0.500, 0.500, 0.168): 10 Mg at 3.00–3.17 Å, 2 Zn at 3.01 Å
   Mg (0.500, 0.500, 0.668): 2 Ga at 3.02 Å, 10 Mg at 3.02–3.17 Å
   Zn (0.000, 0.500, 0.333): 10 Mg at 3.01–3.08 Å
   Ga (0.000, 0.500, 0.835): 10 Mg at 3.02–3.07 Å

* * *

# R2ZnGa (Fm-3m), R = La, Pr, Nd, Pm, Sm, Ho, Er and Lu (±1.2 kcal/mol per atom)

compound	a (Å)	formation energy (kcal/mol)
La2ZnGa	7.487	-44
Pr2ZnGa	7.309	-48
Nd2ZnGa	7.266	-48
Pm2ZnGa	7.223	-49
Sm2ZnGa	7.195	-49
Ho2ZnGa	7.018	-52
Er2ZnGa	6.990	-51
Lu2ZnGa	6.922	-47

* * *

# Crystal structure (±3 kJ/mol per atom)

### ZnGa2S4
Space group C2/c (No. 15), 28 atoms in the conventional cell
Cell: a = 10.874 Å, b = 5.806 Å, c = 10.892 Å, β = 117.65 °
Zn ×4 at 0.5000 0.0005 0.2500
Ga ×8 at 0.2746 0.4998 0.5260
S ×8 at 0.5732 0.2206 0.4559
S ×8 at 0.2922 0.7847 0.1757
Volume 152.3 Å³ per formula unit, formation energy -564 kJ/mol

* * *

# Crystal structures (±0.07 eV/atom)

### Zn3Ga2N4
Space group C2/c (No. 15), 36 atoms in the conventional cell
Cell: a = 8.744 Å, b = 9.168 Å, c = 5.308 Å, β = 94.99 °
Zn ×8 at 0.6158 0.3397 0.6004; neighbours 3 N at 1.97–2.13 Å
Zn ×4 at 0.5000 0.1544 0.2500; neighbours 4 N at 2.10–2.13 Å
Ga ×8 at 0.2838 0.8898 0.1271; neighbours 4 N at 1.93–2.04 Å
N ×8 at 0.6005 0.2882 0.9880; neighbours 2 Ga at 1.94–2.04 Å, 3 Zn at 1.97–2.13 Å
N ×8 at 0.3114 0.9160 0.4976; neighbours 2 Ga at 1.93–1.98 Å, 2 Zn at 1.97–2.13 Å
Volume 106.0 Å³ per formula unit, formation energy -0.141 eV/atom

---

### Li2AcPb
Space group Fm-3m (No. 225), 16 atoms in the conventional cell
Cell: a = 7.200 Å
Li ×8 at 0.2500 0.7500 0.7500; neighbours 4 Ac at 3.12 Å, 4 Pb at 3.12 Å
Ac ×4 at 0.0000 0.0000 0.5000; neighbours 8 Li at 3.12 Å, 6 Pb at 3.60 Å, 12 Ac at 5.09 Å
Pb ×4 at 0.5000 0.0000 0.5000; neighbours 8 Li at 3.12 Å, 6 Ac at 3.60 Å
Volume 93.3 Å³ per formula unit, formation energy -0.374 eV/atom

* * *

# Zn2Ga2S5 polymorphs (±7 meV/atom)

1) P6_3mc, 175.6 Å³ per formula unit, relative energy 24 meV/atom; a = 3.705 Å, c = 29.547 Å
   Zn: 4 S at 2.23–2.47 Å
   Ga: 4 to 6 S at 2.29–2.54 Å
   S: 0 to 3 Zn at 2.23–2.47 Å, 0 to 3 Ga at 2.29–2.54 Å
2) R-3m, 173.0 Å³ per formula unit, relative energy 0 meV/atom; a = 3.651 Å, c = 44.953 Å
   Zn: 6 S at 2.45–2.57 Å
   Ga: 4 S at 2.18–2.34 Å
   S: 0 to 6 Zn at 2.45–2.57 Å, 0 to 3 Ga at 2.18–2.34 Å
3) R3m, 175.6 Å³ per formula unit, relative energy 25 meV/atom; a = 3.703 Å, c = 44.373 Å
   Zn: 4 S at 2.23–2.47 Å
   Ga: 4 to 6 S at 2.29–2.54 Å
   S: 0 to 3 Zn at 2.23–2.47 Å, 0 to 3 Ga at 2.29–2.54 Å

* * *

# ZnGaNO polymorphs

a) P3m1, 46.7 Å³ per formula unit, energy above the lowest 17 meV/atom
   Zn: 1 to 4 O at 1.95–2.15 Å, 0 to 3 N at 1.89–2.04 Å
   Ga: 0 to 3 O at 1.86–2.06 Å, 1 to 4 N at 1.87–1.97 Å
   N: 0 to 3 Zn at 1.89–2.04 Å, 1 to 4 Ga at 1.87–1.97 Å
   O: 0 to 3 Ga at 1.86–2.06 Å, 1 to 4 Zn at 1.95–2.15 Å

b) P1, 46.7 Å³ per formula unit, energy above the lowest 16 meV/atom
   Zn: 1 to 4 O at 1.91–2.20 Å, 0 to 3 N at 1.92–2.03 Å
   Ga: 1 to 4 N at 1.86–2.01 Å, 0 to 3 O at 1.87–2.01 Å
   N: 1 to 4 Ga at 1.86–2.01 Å, 0 to 3 Zn at 1.92–2.03 Å
   O: 1 to 4 Zn at 1.91–2.20 Å, 0 to 3 Ga at 1.87–2.01 Å

c) Pmc2_1, 46.6 Å³ per formula unit, energy above the lowest 0 meV/atom
   Zn: 2 N at 1.96 Å, 2 O at 2.04–2.08 Å
   Ga: 2 N at 1.88 Å, 2 O at 1.96 Å
   N: 2 Ga at 1.88 Å, 2 Zn at 1.96 Å
   O: 2 Ga at 1.96 Å, 2 Zn at 2.04–2.08 Å

* * *

# Zn3Ga2N4 polymorphs (±6 kJ/mol)

a) Pnna, 111.1 Å³ per formula unit, energy above the lowest 35.6 kJ/mol; a = 5.292 Å, b = 10.586 Å, c = 7.933 Å
   Zn (0.216, 0.649, 0.375): 3 N at 1.93–2.09 Å
   Zn (0.250, 0.000, 0.452): 4 N at 2.00–2.40 Å
   Ga (0.250, 0.000, 0.800): 4 N at 1.91–1.99 Å
   Ga (0.267, 0.750, 0.750): 4 N at 1.90–2.04 Å
   N (0.490, 0.895, 0.667): 2 Ga at 1.99–2.04 Å, 3 Zn at 2.00–2.40 Å
   N (0.079, 0.858, 0.896): 2 Ga at 1.90 Å, 2 Zn at 1.93–1.96 Å
b) C2/c, 106.0 Å³ per formula unit, energy above the lowest 0.0 kJ/mol; a = 8.744 Å, b = 9.168 Å, c = 5.308 Å, β = 95.0 °
   Zn (0.616, 0.340, 0.600): 3 N at 1.97–2.13 Å
   Zn (0.500, 0.154, 0.250): 4 N at 2.10–2.13 Å
   Ga (0.284, 0.890, 0.127): 4 N at 1.93–2.04 Å
   N (0.600, 0.288, 0.988): 2 Ga at 1.94–2.04 Å, 3 Zn at 1.97–2.13 Å
   N (0.311, 0.916, 0.498): 2 Ga at 1.93–1.98 Å, 2 Zn at 1.97–2.13 Å

* * *

# Zn3Ga2S6 polymorphs (±7 meV/atom)

a) C2/c, 227.9 Å³ per formula unit, relative energy 168 meV/atom
   Zn: 4 S at 2.20–2.65 Å
   Ga: 5 S at 2.27–2.62 Å
   S: 1 to 3 Zn at 2.20–2.65 Å, 1 to 2 Ga at 2.27–2.62 Å
b) P3m1, 214.4 Å³ per formula unit, relative energy 0 meV/atom
   Zn: 4 S at 2.26–2.43 Å
   Ga: 4 to 6 S at 2.30–2.53 Å
   S: 0 to 3 Ga at 2.30–2.53 Å, 0 to 4 Zn at 2.26–2.43 Å

* * *

# Mg14ZnGa polymorphs (±2 kcal/mol)

1) Amm2, 345.1 Å³ per formula unit, relative energy 0.7 kcal/mol; a = 10.109 Å, b = 6.329 Å, c = 10.789 Å
   Mg: 8 to 12 Mg at 3.05–3.24 Å, 0 to 2 Zn at 2.99–3.22 Å, 0 to 2 Ga at 2.99–3.20 Å
   Zn: 10 Mg at 2.99–3.22 Å
   Ga: 10 Mg at 2.99–3.20 Å

2) P-6m2, 344.1 Å³ per formula unit, relative energy 0.0 kcal/mol; a = 6.260 Å, c = 10.141 Å
   Mg: 10 to 12 Mg at 3.08–3.18 Å, 0 to 2 Zn at 3.09–3.13 Å, 0 to 2 Ga at 3.11–3.13 Å
   Zn: 12 Mg at 3.09–3.13 Å
   Ga: 12 Mg at 3.11–3.13 Å